Crystal structures (calculated, machine-learned potential, ±0.7 kcal/mol per atom)

GdCrO4
Space group I4_122 (No. 98), 24 atoms in the conventional cell
Cell: a = 7.171 Å, c = 6.289 Å
Gd ×4 at 0.5000 0.0000 0.2500; neighbours 8 O at 2.33–2.43 Å
Cr ×4 at 0.0000 0.0000 0.0000; neighbours 4 O at 1.70 Å
O ×16 at 0.1819 0.4960 0.0766; neighbours 1 Cr at 1.70 Å, 2 Gd at 2.33–2.43 Å
Volume 80.9 Å³ per formula unit, formation energy -378 kcal/mol

---

Li4MnFe3B4O12
Space group P-1 (No. 2), 48 atoms in the conventional cell
Cell: a = 5.162 Å, b = 5.831 Å, c = 15.825 Å, α = 80.70 °, β = 89.17 °, γ = 89.18 °
Li ×2 at 0.8476 0.8189 0.1367; neighbours 4 O at 1.90–2.02 Å
Li ×2 at 0.6513 0.9342 0.6130; neighbours 4 O at 1.90–2.02 Å
Li ×2 at 0.6579 0.4349 0.1089; neighbours 4 O at 1.89–2.00 Å
Li ×2 at 0.8398 0.3208 0.6383; neighbours 4 O at 1.90–2.01 Å
Mn ×2 at 0.6768 0.5254 0.2905; neighbours 5 O at 2.05–2.31 Å
Fe ×2 at 0.6577 0.0328 0.7915; neighbours 5 O at 1.97–2.32 Å
Fe ×2 at 0.1632 0.7800 0.5384; neighbours 5 O at 1.97–2.32 Å
Fe ×2 at 0.1633 0.2804 0.0430; neighbours 5 O at 1.97–2.32 Å
B ×2 at 0.3291 0.7905 0.0464; neighbours 3 O at 1.37–1.39 Å
B ×2 at 0.8346 0.0338 0.2968; neighbours 3 O at 1.36–1.39 Å
B ×2 at 0.8239 0.5396 0.7976; neighbours 3 O at 1.37–1.39 Å
B ×2 at 0.3259 0.2888 0.5441; neighbours 3 O at 1.37–1.39 Å
O ×2 at 0.5906 0.7666 0.0570; neighbours 1 B at 1.37 Å, 2 Li at 1.90–2.00 Å, 1 Fe at 2.07 Å
O ×2 at 0.1821 0.9210 0.0962; neighbours 1 B at 1.39 Å, 1 Li at 1.90 Å, 2 Fe at 2.03–2.13 Å
O ×2 at 0.7096 0.9187 0.2390; neighbours 1 B at 1.39 Å, 1 Li at 1.93 Å, 1 Fe at 1.97 Å, 1 Mn at 2.31 Å
O ×2 at 0.7919 0.8274 0.5145; neighbours 1 B at 1.39 Å, 1 Li at 1.90 Å, 2 Fe at 1.97–2.32 Å
O ×2 at 0.3129 0.8366 0.6534; neighbours 1 B at 1.39 Å, 1 Li at 1.91 Å, 1 Fe at 2.06 Å, 1 Mn at 2.15 Å
O ×2 at 0.0958 0.0112 0.3072; neighbours 1 B at 1.36 Å, 2 Li at 1.90–2.01 Å, 1 Fe at 2.05 Å
O ×2 at 0.7972 0.3266 0.0102; neighbours 1 B at 1.39 Å, 1 Li at 1.91 Å, 2 Fe at 1.97–2.32 Å
O ×2 at 0.3287 0.3291 0.1542; neighbours 1 B at 1.39 Å, 1 Li at 1.91 Å, 2 Fe at 2.03–2.15 Å
O ×2 at 0.0846 0.5172 0.8122; neighbours 1 B at 1.37 Å, 2 Li at 1.89–2.02 Å, 1 Mn at 2.07 Å
O ×2 at 0.5869 0.2657 0.5573; neighbours 1 B at 1.37 Å, 2 Li at 1.91–2.02 Å, 1 Fe at 2.02 Å
O ×2 at 0.1746 0.4186 0.5925; neighbours 1 B at 1.39 Å, 1 Li at 1.92 Å, 1 Mn at 2.09 Å, 1 Fe at 2.14 Å
O ×2 at 0.7083 0.4243 0.7388; neighbours 1 B at 1.38 Å, 1 Li at 1.90 Å, 1 Mn at 2.05 Å, 1 Fe at 2.32 Å
Volume 235.0 Å³ per formula unit, formation energy -1275 kcal/mol


Crystal structures (±0.03 eV per atom)

NaAl11O17
Space group P6_3/mmc (No. 194), 58 atoms in the conventional cell
Cell: a = 5.576 Å, c = 22.512 Å
Na ×2; neighbours 6 O at 2.83 Å
Al ×2; neighbours 6 O at 1.89 Å
Al ×4; neighbours 4 O at 1.79 Å
Al ×12; neighbours 6 O at 1.80–2.03 Å
Al ×4; neighbours 4 O at 1.68–1.77 Å
O ×12; neighbours 4 Al at 1.79–2.03 Å
O ×4; neighbours 4 Al at 1.81–1.98 Å
O ×4; neighbours 3 Al at 1.80 Å
O ×12; neighbours 3 Al at 1.77–1.82 Å, 1 Na at 2.83 Å
O ×2; neighbours 2 Al at 1.68 Å
Volume 303.1 Å³ per formula unit, formation energy -98.55 eV per formula unit

Ca2NiTa2O8
Space group C2/c (No. 15), 52 atoms in the conventional cell
Cell: a = 18.550 Å, b = 6.196 Å, c = 5.404 Å, β = 91.27 °
Ca ×8; neighbours 8 O at 2.19–2.93 Å
Ta ×8; neighbours 6 O at 1.86–2.25 Å
Ni ×4; neighbours 6 O at 2.07–2.19 Å
O ×8; neighbours 2 Ta at 2.00–2.10 Å, 1 Ni at 2.11 Å, 1 Ca at 2.91 Å
O ×8; neighbours 1 Ta at 1.86 Å, 2 Ni at 2.07–2.19 Å
O ×8; neighbours 2 Ta at 2.01–2.25 Å, 4 Ca at 2.21–2.93 Å
O ×8; neighbours 1 Ta at 1.89 Å, 3 Ca at 2.19–2.33 Å
Volume 155.2 Å³ per formula unit, formation energy -37.66 eV per formula unit

YbGdTe2
Space group R-3m (No. 166), 12 atoms in the conventional cell
Cell: a = 4.352 Å, c = 21.781 Å
Yb ×3; neighbours 6 Te at 3.10 Å, 6 Yb at 4.35 Å, 6 Gd at 4.41 Å
Gd ×3; neighbours 6 Te at 3.10 Å, 6 Gd at 4.35 Å, 6 Yb at 4.41 Å
Te ×6; neighbours 3 Gd at 3.10 Å, 3 Yb at 3.10 Å
Volume 119.1 Å³ per formula unit, formation energy -6.72 eV per formula unit